Crystal structures (computed, machine-learned potential, ±0.05 eV/atom)

MgBePt2
Space group I4/mmm (No. 139), 8 atoms in the conventional cell
Cell: a = 4.042 Å, c = 6.452 Å
Mg ×2 at 0.0000 0.0000 0.5000; neighbours 8 Pt at 2.59 Å, 4 Be at 2.86 Å
Be ×2 at 0.5000 0.5000 0.5000; neighbours 8 Pt at 2.59 Å, 4 Mg at 2.86 Å
Pt ×4 at 0.0000 0.5000 0.7500; neighbours 4 Be at 2.59 Å, 4 Mg at 2.59 Å, 6 Pt at 2.86–3.23 Å
Volume 52.7 Å³ per formula unit, formation energy -0.638 eV/atom

MgBe2Pt
Space group Fm-3m (No. 225), 16 atoms in the conventional cell
Cell: a = 5.734 Å
Mg ×4 at 0.5000 0.0000 0.0000; neighbours 8 Be at 2.48 Å, 6 Pt at 2.87 Å
Be ×8 at 0.2500 0.7500 0.7500; neighbours 4 Pt at 2.48 Å, 4 Mg at 2.48 Å
Pt ×4 at 0.0000 0.0000 0.0000; neighbours 8 Be at 2.48 Å, 6 Mg at 2.87 Å
Volume 47.1 Å³ per formula unit, formation energy -0.399 eV/atom

BeMnPO5
Space group P2_1/c (No. 14), 32 atoms in the conventional cell
Cell: a = 5.147 Å, b = 14.358 Å, c = 5.558 Å, β = 114.64 °
Mn ×4 at 0.6825 0.0852 0.1843; neighbours 5 O at 1.82–2.11 Å
Be ×4 at 0.7912 0.2408 0.0033; neighbours 4 O at 1.62–1.69 Å
P ×4 at 0.0009 0.3933 0.2669; neighbours 4 O at 1.50–1.55 Å
O ×4 at 0.7783 0.4501 0.0435; neighbours 1 P at 1.53 Å, 1 Mn at 1.91 Å
O ×4 at 0.8769 0.1318 0.9698; neighbours 1 P at 1.55 Å, 1 Be at 1.66 Å, 1 Mn at 1.97 Å
O ×4 at 0.0701 0.3034 0.1688; neighbours 1 P at 1.50 Å, 1 Be at 1.62 Å
O ×4 at 0.2706 0.4538 0.4106; neighbours 1 P at 1.55 Å, 2 Mn at 2.00–2.11 Å
O ×4 at 0.6422 0.2099 0.2109; neighbours 2 Be at 1.64–1.69 Å, 1 Mn at 1.82 Å
Volume 93.3 Å³ per formula unit, formation energy -2.466 eV/atom

Be3Mn4Si3SO12
Space group P-43n (No. 218), 46 atoms in the conventional cell
Cell: a = 8.265 Å
Mn ×8 at 0.1710 0.1710 0.1710; neighbours 3 O at 2.06 Å, 1 S at 2.45 Å
Be ×6 at 0.0000 0.2500 0.5000; neighbours 4 O at 1.63 Å
Si ×6 at 0.0000 0.5000 0.7500; neighbours 4 O at 1.62 Å
S ×2 at 0.5000 0.5000 0.5000; neighbours 4 Mn at 2.45 Å
O ×24 at 0.8586 0.1411 0.5833; neighbours 1 Si at 1.62 Å, 1 Be at 1.63 Å, 1 Mn at 2.06 Å
Volume 282.3 Å³ per formula unit, formation energy -2.767 eV/atom

Be3Mn4Si3SeO12
Space group P-43n (No. 218), 46 atoms in the conventional cell
Cell: a = 8.319 Å
Mn ×8 at 0.6773 0.6773 0.6773; neighbours 3 O at 2.06 Å, 1 Se at 2.56 Å
Be ×6 at 0.2500 0.5000 0.0000; neighbours 4 O at 1.63 Å
Si ×6 at 0.7500 0.0000 0.5000; neighbours 4 O at 1.62 Å
Se ×2 at 0.0000 0.0000 0.0000; neighbours 4 Mn at 2.56 Å
O ×24 at 0.1427 0.8577 0.5798; neighbours 1 Si at 1.62 Å, 1 Be at 1.63 Å, 1 Mn at 2.06 Å
Volume 287.9 Å³ per formula unit, formation energy -2.754 eV/atom

Be3Mn4Si3TeO12
Space group P-43n (No. 218), 46 atoms in the conventional cell
Cell: a = 8.404 Å
Mn ×8 at 0.6878 0.6878 0.6878; neighbours 3 O at 2.07 Å, 1 Te at 2.73 Å
Be ×6 at 0.2500 0.5000 0.0000; neighbours 4 O at 1.63 Å
Si ×6 at 0.7500 0.0000 0.5000; neighbours 4 O at 1.63 Å
Te ×2 at 0.0000 0.0000 0.0000; neighbours 4 Mn at 2.73 Å
O ×24 at 0.6445 0.9258 0.6441; neighbours 1 Si at 1.63 Å, 1 Be at 1.63 Å, 1 Mn at 2.07 Å
Volume 296.7 Å³ per formula unit, formation energy -2.720 eV/atom

* * *

Crystal structures (±1.2 kcal/mol per atom)

Be2MnOs
Space group Fm-3m (No. 225), 16 atoms in the conventional cell
Cell: a = 5.539 Å
Mn ×4 at 0.5000 0.0000 0.5000; neighbours 8 Be at 2.40 Å, 6 Os at 2.77 Å
Be ×8 at 0.2500 0.2500 0.2500; neighbours 4 Os at 2.40 Å, 4 Mn at 2.40 Å
Os ×4 at 0.0000 0.5000 0.0000; neighbours 8 Be at 2.40 Å, 6 Mn at 2.77 Å
Volume 42.5 Å³ per formula unit, formation energy -12 kcal/mol
Same arrangement of atoms: YLuIn2, SrAcZn2, LiPrTl2, Mg2CeEr

---

Be2MnRu
Space group P4/mmm (No. 123), 4 atoms in the conventional cell
Cell: a = 3.799 Å, c = 2.950 Å
Mn ×1 at 0.5000 0.5000 0.0000; neighbours 8 Be at 2.40 Å, 4 Ru at 2.69 Å, 2 Mn at 2.95 Å
Be ×2 at 0.0000 0.5000 0.5000; neighbours 4 Mn at 2.40 Å, 4 Ru at 2.40 Å
Ru ×1 at 0.0000 0.0000 0.0000; neighbours 8 Be at 2.40 Å, 4 Mn at 2.69 Å, 2 Ru at 2.95 Å
Volume 42.6 Å³ per formula unit, formation energy -17 kcal/mol
Same arrangement of atoms: Be2OsCu

---

BeMnRu2
Space group Fm-3m (No. 225), 16 atoms in the conventional cell
Cell: a = 5.746 Å
Mn ×4 at 0.0000 0.0000 0.0000; neighbours 8 Ru at 2.49 Å, 6 Be at 2.87 Å
Be ×4 at 0.0000 0.0000 0.5000; neighbours 8 Ru at 2.49 Å, 6 Mn at 2.87 Å
Ru ×8 at 0.7500 0.2500 0.7500; neighbours 4 Be at 2.49 Å, 4 Mn at 2.49 Å, 6 Ru at 2.87 Å
Volume 47.4 Å³ per formula unit, formation energy -9 kcal/mol
Same arrangement of atoms: ScRh2Zn, YbTbPd2, ZrCu2Hg, Ti2MnTc

---

Be22Mo
Space group Fd-3m (No. 227), 184 atoms in the conventional cell, origin choice 2
Cell: a = 11.537 Å
Be ×16 at 0.2500 0.5000 0.2500; neighbours 12 Be at 2.04–2.25 Å
Be ×16 at 0.2500 0.0000 0.2500; neighbours 2 Mo at 2.50 Å
Be ×48 at 0.6250 0.1250 0.2597; neighbours 12 Be at 2.04–2.28 Å
Be ×96 at 0.9261 0.0597 0.1903; neighbours 9 Be at 2.13–2.35 Å, 1 Mo at 2.53 Å
Mo ×8 at 0.1250 0.1250 0.1250; neighbours 16 Be at 2.50–2.53 Å
Volume 192.0 Å³ per formula unit, formation energy -29 kcal/mol
Same arrangement of atoms: Be22Re, Be22W